Relaxed crystal structures (computed, machine-learned potential, ±0.03 eV/atom)

### Rb3BiF6
Space group P1 (No. 1), 10 atoms in the conventional cell
Cell: a = 7.125 Å, b = 7.129 Å, c = 7.133 Å, α = 104.26 °, β = 105.26 °, γ = 104.91 °
Rb ×1 at 0.5035 0.0237 0.0257; neighbours 6 F at 2.76–3.00 Å
Rb ×1 at 0.0257 0.0201 0.5028; neighbours 6 F at 2.76–3.04 Å
Rb ×1 at 0.0228 0.5027 0.0198; neighbours 6 F at 2.77–3.02 Å
Bi ×1 at 0.9569 0.9584 0.9578; neighbours 6 F at 2.16–2.31 Å
F ×1 at 0.7654 0.7676 0.1040; neighbours 1 Bi at 2.30 Å, 3 Rb at 2.78–3.02 Å
F ×1 at 0.2035 0.2040 0.9482; neighbours 1 Bi at 2.17 Å, 3 Rb at 2.77–2.90 Å
F ×1 at 0.7644 0.1044 0.7669; neighbours 1 Bi at 2.30 Å, 3 Rb at 2.78–3.04 Å
F ×1 at 0.2041 0.9475 0.2041; neighbours 1 Bi at 2.17 Å, 3 Rb at 2.76–2.90 Å
F ×1 at 0.1029 0.7681 0.7676; neighbours 1 Bi at 2.31 Å, 3 Rb at 2.79–2.97 Å
F ×1 at 0.9509 0.2033 0.2032; neighbours 1 Bi at 2.16 Å, 3 Rb at 2.77–2.90 Å
Volume 318.1 Å³ per formula unit, formation energy −2.608 eV/atom

### Rb3BiF6
Space group R3m (No. 160), 30 atoms in the conventional cell
Cell: a = 11.295 Å, c = 8.638 Å
Rb ×9 at 0.8267 0.6533 0.1504; neighbours 6 F at 2.77–2.99 Å
Bi ×3 at 0.6667 0.3333 0.3756; neighbours 6 F at 2.17–2.30 Å
F ×9 at 0.1087 0.5543 0.7875; neighbours 1 Bi at 2.30 Å, 3 Rb at 2.78–2.99 Å
F ×9 at 0.1700 0.0850 0.8813; neighbours 1 Bi at 2.17 Å, 3 Rb at 2.77–2.90 Å
Volume 318.1 Å³ per formula unit, formation energy −2.608 eV/atom
Same arrangement of atoms: Cs3BiF6

### RbBiF4
Space group P1 (No. 1), 18 atoms in the conventional cell
Cell: a = 4.158 Å, b = 4.191 Å, c = 20.978 Å, α = 86.38 °, β = 88.19 °, γ = 60.33 °
Rb ×1 at 0.1561 0.3408 0.1967; neighbours 7 F at 2.79–2.86 Å
Rb ×1 at 0.8221 0.9629 0.3410; neighbours 6 F at 2.84–2.86 Å
Rb ×1 at 0.4879 0.5842 0.4852; neighbours 7 F at 2.79–2.86 Å
Bi ×1 at 0.7691 0.0872 0.0281; neighbours 7 F at 2.11–2.75 Å
Bi ×1 at 0.7918 0.8325 0.6530; neighbours 7 F at 2.11–2.78 Å
Bi ×1 at 0.5544 0.5341 0.8447; neighbours 7 F at 2.08–2.76 Å
F ×1 at 0.2195 0.3526 0.0618; neighbours 3 Bi at 2.11–2.75 Å, 1 Rb at 2.83 Å
F ×1 at 0.8273 0.0235 0.1294; neighbours 1 Bi at 2.13 Å, 3 Rb at 2.79 Å
F ×1 at 0.4893 0.6520 0.2689; neighbours 6 Rb at 2.84–2.86 Å
F ×1 at 0.1783 0.2246 0.6558; neighbours 2 Bi at 2.24 Å
F ×1 at 0.1549 0.2739 0.4129; neighbours 6 Rb at 2.84–2.86 Å
F ×1 at 0.8219 0.9012 0.5528; neighbours 1 Bi at 2.11 Å, 3 Rb at 2.79–2.81 Å
F ×1 at 0.5120 0.5741 0.6185; neighbours 3 Bi at 2.11–2.78 Å, 1 Rb at 2.80 Å
F ×1 at 0.9535 0.9204 0.8555; neighbours 2 Bi at 2.22–2.27 Å
F ×1 at 0.5791 0.6018 0.7420; neighbours 2 Bi at 2.16–2.39 Å
F ×1 at 0.2850 0.2700 0.8113; neighbours 3 Bi at 2.08–2.76 Å
F ×1 at 0.3962 0.3183 0.9372; neighbours 2 Bi at 2.30–2.33 Å
F ×1 at 0.5523 0.7020 0.0199; neighbours 2 Bi at 2.22–2.27 Å
Volume 105.7 Å³ per formula unit, formation energy −2.545 eV/atom

### RbBiF4
Space group P1 (No. 1), 24 atoms in the conventional cell
Cell: a = 8.520 Å, b = 8.529 Å, c = 8.539 Å, α = 90.23 °, β = 119.91 °, γ = 119.71 °
Rb ×1 at 0.2473 0.6268 0.8699; neighbours 8 F at 2.61–3.03 Å
Rb ×1 at 0.7396 0.6297 0.3698; neighbours 8 F at 2.61–3.04 Å
Rb ×1 at 0.7498 0.1285 0.3778; neighbours 8 F at 2.61–3.01 Å
Rb ×1 at 0.2439 0.6217 0.3733; neighbours 8 F at 2.61–3.00 Å
Bi ×1 at 0.2529 0.1387 0.8860; neighbours 8 F at 2.12–2.75 Å
Bi ×1 at 0.7528 0.6392 0.8638; neighbours 8 F at 2.11–2.79 Å
Bi ×1 at 0.7224 0.1387 0.8616; neighbours 7 F at 2.16–2.60 Å
Bi ×1 at 0.2243 0.1112 0.3596; neighbours 7 F at 2.11–2.74 Å
F ×1 at 0.4580 0.4369 0.9409; neighbours 2 Bi at 2.12–2.66 Å, 2 Rb at 2.83–3.03 Å
F ×1 at 0.9327 0.4535 0.9616; neighbours 2 Bi at 2.20–2.59 Å, 2 Rb at 2.86–2.89 Å
F ×1 at 0.0058 0.1973 0.2161; neighbours 2 Bi at 2.14–2.60 Å, 2 Rb at 2.96–3.00 Å
F ×1 at 0.0195 0.2089 0.8034; neighbours 2 Bi at 2.14–2.60 Å, 2 Rb at 2.97–3.01 Å
F ×1 at 0.0827 0.0602 0.5175; neighbours 2 Bi at 2.14–2.63 Å, 2 Rb at 2.84–3.04 Å
F ×1 at 0.9492 0.7484 0.7581; neighbours 2 Bi at 2.11–2.75 Å, 2 Rb at 2.74–2.94 Å
F ×1 at 0.5177 0.0335 0.9709; neighbours 2 Bi at 2.19–2.61 Å, 2 Rb at 2.86 Å
F ×1 at 0.4889 0.7546 0.2443; neighbours 4 Rb at 2.61 Å
F ×1 at 0.4432 0.2419 0.1891; neighbours 2 Bi at 2.12–2.74 Å, 2 Rb at 2.74–2.94 Å
F ×1 at 0.0124 0.8088 0.2546; neighbours 2 Bi at 2.11–2.75 Å, 2 Rb at 2.73–2.93 Å
F ×1 at 0.9916 0.5025 0.4955; neighbours 4 Rb at 2.61–2.64 Å
F ×1 at 0.5110 0.0308 0.5482; neighbours 2 Bi at 2.19–2.60 Å, 2 Rb at 2.87 Å
F ×1 at 0.5142 0.2414 0.7624; neighbours 3 Bi at 2.16–2.79 Å
F ×1 at 0.5943 0.7855 0.7884; neighbours 2 Bi at 2.15–2.59 Å, 2 Rb at 2.95–3.03 Å
F ×1 at 0.5074 0.4810 0.5656; neighbours 2 Bi at 2.13–2.65 Å, 2 Rb at 2.86–3.02 Å
F ×1 at 0.0384 0.9802 0.0216; neighbours 3 Bi at 2.40–2.49 Å
Volume 110.1 Å³ per formula unit, formation energy −2.541 eV/atom

Crystal structures of RbBi (±0.3 kcal/mol)

A) P2_1/c, 85.7 Å³ per formula unit, relative energy 0.0 kcal/mol
   Rb: 7 Bi at 3.67–4.55 Å, 8 Rb at 4.07–5.47 Å
   Rb: 8 Bi at 3.67–4.37 Å, 9 Rb at 3.94–5.47 Å
   Rb: 8 Bi at 3.70–4.53 Å, 8 Rb at 3.94–5.42 Å
   Rb: 7 Bi at 3.67–4.33 Å, 9 Rb at 4.07–5.28 Å
   Bi: 2 Bi at 3.06–3.08 Å, 8 Rb at 3.71–4.53 Å
   Bi: 2 Bi at 3.06–3.08 Å, 7 Rb at 3.70–4.37 Å
   Bi: 2 Bi at 3.06 Å, 8 Rb at 3.67–4.55 Å
   Bi: 2 Bi at 3.06 Å, 7 Rb at 3.67–4.33 Å

B) P4/mmm, 77.8 Å³ per formula unit, relative energy 7.6 kcal/mol
   Rb: 6 Rb at 3.33–4.83 Å, 8 Bi at 3.80 Å
   Bi: 2 Bi at 3.33 Å, 8 Rb at 3.80 Å

Relaxed crystal structures (±5 kJ/mol per atom)

### Rb2NaBiCl6
Space group Fm-3m (No. 225), 40 atoms in the conventional cell
Cell: a = 10.658 Å
Rb ×8; neighbours 12 Cl at 3.77 Å
Na ×4; neighbours 6 Cl at 2.66 Å
Bi ×4; neighbours 6 Cl at 2.67 Å
Cl ×24; neighbours 1 Na at 2.66 Å, 1 Bi at 2.67 Å, 4 Rb at 3.77 Å
Volume 302.6 Å³ per formula unit, formation energy −1692 kJ/mol

### DyMn6Al6
Space group Immm (No. 71), 26 atoms in the conventional cell
Cell: a = 5.071 Å, b = 8.710 Å, c = 8.778 Å
Dy ×2; neighbours 8 Al at 2.96–3.08 Å, 12 Mn at 3.26–3.34 Å
Mn ×8; neighbours 4 Mn at 2.54 Å, 6 Al at 2.56–2.66 Å, 2 Dy at 3.34 Å
Mn ×4; neighbours 4 Mn at 2.54 Å, 6 Al at 2.67–2.69 Å, 2 Dy at 3.26 Å
Al ×4; neighbours 6 Mn at 2.66 Å, 3 Al at 2.69–2.85 Å, 1 Dy at 3.04 Å
Al ×4; neighbours 6 Mn at 2.65–2.69 Å, 3 Al at 2.80–2.99 Å, 1 Dy at 2.96 Å
Al ×4; neighbours 6 Mn at 2.56–2.69 Å, 4 Al at 2.85–2.99 Å, 2 Dy at 3.08 Å
Volume 193.9 Å³ per formula unit, formation energy −329 kJ/mol

### Lu3Sc
Space group P6_3/mmc (No. 194), 8 atoms in the conventional cell
Cell: a = 6.928 Å, c = 5.414 Å
Lu ×6; neighbours 4 Sc at 3.35–3.46 Å, 8 Lu at 3.38–3.50 Å
Sc ×2; neighbours 12 Lu at 3.35–3.46 Å
Volume 112.5 Å³ per formula unit, formation energy 5 kJ/mol

### Ba2MgCu3NdO7
Space group Cm (No. 8), 28 atoms in the conventional cell
Cell: a = 29.446 Å, b = 3.857 Å, c = 3.631 Å, β = 96.46 °
Ba ×2; neighbours 8 O at 2.68–3.46 Å
Ba ×2; neighbours 6 O at 2.75–2.88 Å
Nd ×2; neighbours 10 O at 2.27–3.20 Å
Mg ×2; neighbours 5 O at 1.90–2.22 Å
Cu ×2; neighbours 4 O at 1.85–1.98 Å
Cu ×2; neighbours 5 O at 1.88–2.30 Å
Cu ×2; neighbours 2 O at 1.82 Å
O ×2; neighbours 1 Cu at 1.85 Å, 4 Ba at 2.68–2.71 Å
O ×2; neighbours 1 Mg at 1.90 Å, 4 Ba at 2.75 Å
O ×2; neighbours 2 Cu at 1.94–2.30 Å, 4 Nd at 2.27–3.12 Å
O ×2; neighbours 2 Cu at 1.88–1.90 Å, 2 Mg at 2.03 Å, 2 Nd at 3.20 Å
O ×2; neighbours 2 Cu at 1.98 Å, 2 Nd at 2.28–2.74 Å, 2 Ba at 3.00–3.46 Å
O ×2; neighbours 2 Cu at 1.93 Å, 2 Mg at 2.19–2.22 Å, 2 Nd at 2.62–2.69 Å
O ×2; neighbours 2 Cu at 1.82 Å, 4 Ba at 2.88–2.99 Å
Volume 204.9 Å³ per formula unit, formation energy −2898 kJ/mol

Crystal structures of RbMg14BiO16 (±5 kcal/mol)

A) P4/mmm, 337.3 Å³ per formula unit, relative energy 105.0 kcal/mol
   Rb: 6 O at 2.24–2.42 Å
   Mg: 6 O at 1.92–2.31 Å
   Bi: 6 O at 2.24–2.28 Å
   O: 4 to 6 Mg at 1.92–2.31 Å, 0 to 2 Rb at 2.24–2.42 Å, 0 to 2 Bi at 2.24–2.28 Å
B) Pm, 381.0 Å³ per formula unit, relative energy 0.0 kcal/mol
   Rb: 5 O at 2.67–3.09 Å
   Mg: 5 to 6 O at 1.93–2.38 Å
   Bi: 4 O at 2.09–2.23 Å
   O: 3 to 6 Mg at 1.93–2.38 Å, 0 to 2 Rb at 2.67–3.09 Å, 0 to 2 Bi at 2.09–2.23 Å